Crystal structures (calculated, ±1.2 kcal/mol per atom)

### Ca8Mn3N8
Space group C2/m (No. 12), 38 atoms in the conventional cell
Cell: a = 17.893 Å, b = 4.961 Å, c = 7.219 Å, β = 107.02 °
Ca ×4 at 0.0308 0.0000 0.2467; neighbours 5 N at 2.49–2.59 Å
Ca ×4 at 0.3311 0.0000 0.5376; neighbours 5 N at 2.45–2.62 Å
Ca ×4 at 0.4073 0.0000 0.0286; neighbours 5 N at 2.38–2.73 Å
Ca ×4 at 0.1969 0.0000 0.8059; neighbours 5 N at 2.46–2.67 Å
Mn ×2 at 0.5000 0.0000 0.5000; neighbours 2 N at 1.90 Å
Mn ×4 at 0.1896 0.0000 0.2064; neighbours 3 N at 1.74–1.79 Å
N ×4 at 0.1045 0.0000 0.0006; neighbours 1 Mn at 1.79 Å, 5 Ca at 2.46–2.55 Å
N ×4 at 0.1781 0.0000 0.4373; neighbours 1 Mn at 1.74 Å, 5 Ca at 2.50–2.62 Å
N ×4 at 0.2833 0.0000 0.1766; neighbours 1 Mn at 1.75 Å, 5 Ca at 2.49–2.73 Å
N ×4 at 0.4690 0.0000 0.7306; neighbours 1 Mn at 1.90 Å, 5 Ca at 2.38–2.69 Å
Volume 306.4 Å³ per formula unit, formation energy -365 kcal/mol

### Ca2MnN2
Space group C2/m (No. 12), 20 atoms in the conventional cell
Cell: a = 10.866 Å, b = 4.973 Å, c = 6.604 Å, β = 119.03 °
Ca ×4 at 0.3224 0.0000 0.8903; neighbours 5 N at 2.47–2.60 Å
Ca ×4 at 0.4713 0.5000 0.7358; neighbours 4 N at 2.34–2.53 Å
Mn ×4 at 0.1298 0.5000 0.6267; neighbours 3 N at 1.83–1.92 Å, 1 Mn at 2.49 Å
N ×4 at 0.3088 0.5000 0.8726; neighbours 1 Mn at 1.83 Å, 5 Ca at 2.34–2.58 Å
N ×4 at 0.0144 0.5000 0.2955; neighbours 2 Mn at 1.87–1.92 Å, 4 Ca at 2.47–2.60 Å
Volume 78.0 Å³ per formula unit, formation energy -90 kcal/mol

### Ca11Mn2N10
Space group Cm (No. 8), 46 atoms in the conventional cell
Cell: a = 6.339 Å, b = 10.428 Å, c = 12.302 Å, β = 93.15 °
Ca ×4 at 0.6490 0.2155 0.8763; neighbours 4 N at 2.32–2.60 Å
Ca ×4 at 0.6908 0.8054 0.1294; neighbours 4 N at 2.31–2.64 Å
Ca ×4 at 0.2513 0.1942 0.6209; neighbours 5 N at 2.38–2.67 Å
Ca ×2 at 0.4380 0.0000 0.3742; neighbours 5 N at 2.43–2.62 Å
Ca ×4 at 0.3385 0.3077 0.3907; neighbours 5 N at 2.38–2.57 Å
Ca ×2 at 0.2383 0.0000 0.0114; neighbours 2 N at 2.30 Å
Ca ×2 at 0.6583 0.0000 0.6287; neighbours 5 N at 2.39–2.59 Å
Mn ×2 at 0.0652 0.0000 0.7583; neighbours 3 N at 1.68–1.77 Å
Mn ×2 at 0.0286 0.0000 0.2517; neighbours 3 N at 1.70–1.78 Å
N ×4 at 0.4214 0.3558 0.7405; neighbours 1 Mn at 1.77 Å, 5 Ca at 2.45–2.67 Å
N ×2 at 0.3254 0.0000 0.7397; neighbours 1 Mn at 1.68 Å, 3 Ca at 2.53–2.58 Å
N ×4 at 0.1494 0.1436 0.2748; neighbours 1 Mn at 1.70 Å, 4 Ca at 2.48–2.62 Å
N ×4 at 0.5439 0.1661 0.5048; neighbours 6 Ca at 2.38–2.43 Å
N ×4 at 0.4006 0.8034 0.0068; neighbours 5 Ca at 2.30–2.38 Å
N ×2 at 0.7504 0.0000 0.2655; neighbours 1 Mn at 1.78 Å, 5 Ca at 2.45–2.64 Å
Volume 406.0 Å³ per formula unit, formation energy -419 kcal/mol


Crystal structures (±0.05 eV/atom)

Ca9Mn2N8
Space group Cm (No. 8), 38 atoms in the conventional cell
Cell: a = 17.890 Å, b = 4.911 Å, c = 7.850 Å, β = 110.72 °
Ca ×2 at 0.0294 0.5000 0.5479; neighbours 3 N at 2.29–2.78 Å
Ca ×2 at 0.0330 0.0000 0.2292; neighbours 5 N at 2.46–2.64 Å
Ca ×2 at 0.4612 0.5000 0.7750; neighbours 5 N at 2.46–2.58 Å
Ca ×2 at 0.3317 0.0000 0.5562; neighbours 5 N at 2.36–2.80 Å
Ca ×2 at 0.1756 0.5000 0.4333; neighbours 5 N at 2.40–2.48 Å
Ca ×2 at 0.4060 0.0000 0.0269; neighbours 5 N at 2.37–2.74 Å
Ca ×2 at 0.0894 0.5000 0.9904; neighbours 5 N at 2.32–2.98 Å
Ca ×2 at 0.1914 0.0000 0.8132; neighbours 5 N at 2.45–3.21 Å
Ca ×2 at 0.3162 0.5000 0.2084; neighbours 4 N at 2.37–2.97 Å
Mn ×2 at 0.1956 0.0000 0.1973; neighbours 3 N at 1.67–1.78 Å
Mn ×2 at 0.2969 0.5000 0.7904; neighbours 3 N at 1.76–1.83 Å
N ×2 at 0.1072 0.0000 1.0000; neighbours 1 Mn at 1.78 Å, 5 Ca at 2.45–2.59 Å
N ×2 at 0.3842 0.5000 0.9979; neighbours 1 Mn at 1.81 Å, 5 Ca at 2.37–2.64 Å
N ×2 at 0.1822 0.0000 0.3977; neighbours 1 Mn at 1.67 Å, 5 Ca at 2.48–3.21 Å
N ×2 at 0.3181 0.5000 0.5876; neighbours 1 Mn at 1.76 Å, 5 Ca at 2.40–2.97 Å
N ×2 at 0.2893 0.0000 0.1776; neighbours 1 Mn at 1.74 Å, 5 Ca at 2.50–2.80 Å
N ×2 at 0.1909 0.5000 0.7603; neighbours 1 Mn at 1.83 Å, 5 Ca at 2.48–2.98 Å
N ×2 at 0.4661 0.0000 0.7549; neighbours 6 Ca at 2.29–2.71 Å
N ×2 at 0.0351 0.5000 0.2559; neighbours 6 Ca at 2.33–2.59 Å
Volume 322.5 Å³ per formula unit, formation energy -0.789 eV/atom

---

Ca2MnN3
Space group Cmce (No. 64), 48 atoms in the conventional cell
Cell: a = 5.396 Å, b = 10.404 Å, c = 11.568 Å
Ca ×8 at 0.0000 0.0483 0.8523; neighbours 9 N at 2.40–3.17 Å
Ca ×8 at 0.0000 0.3614 0.9242; neighbours 7 N at 2.40–2.74 Å
Mn ×8 at 0.0000 0.2495 0.6604; neighbours 4 N at 1.74–1.78 Å
N ×8 at 0.0000 0.3436 0.5361; neighbours 1 Mn at 1.74 Å, 5 Ca at 2.40–2.74 Å
N ×8 at 0.0000 0.0818 0.6365; neighbours 1 Mn at 1.77 Å, 5 Ca at 2.40–2.72 Å
N ×8 at 0.7500 0.2993 0.7500; neighbours 2 Mn at 1.78 Å, 6 Ca at 2.51–3.17 Å
Volume 81.2 Å³ per formula unit, formation energy -0.754 eV/atom

---

Ca3Mn2N4
Space group Pnna (No. 52), 36 atoms in the conventional cell
Cell: a = 5.651 Å, b = 9.697 Å, c = 8.979 Å
Ca ×8 at 0.6123 0.1550 0.4147; neighbours 6 N at 2.39–3.11 Å
Ca ×4 at 0.7500 0.5000 0.4007; neighbours 6 N at 2.50–2.67 Å
Mn ×4 at 0.7500 0.5000 0.7328; neighbours 4 N at 1.85–1.88 Å, 2 Mn at 2.50 Å
Mn ×4 at 0.6440 0.2500 0.7500; neighbours 4 N at 1.98–2.06 Å, 2 Mn at 2.50 Å
N ×8 at 0.8816 0.3586 0.6219; neighbours 2 Mn at 1.85–2.06 Å, 5 Ca at 2.39–3.11 Å
N ×8 at 0.4978 0.4169 0.8362; neighbours 2 Mn at 1.88–1.98 Å, 4 Ca at 2.39–2.67 Å
Volume 123.0 Å³ per formula unit, formation energy -0.764 eV/atom

---

Ca5Mn2N6
Space group Pm (No. 6), 13 atoms in the conventional cell
Cell: a = 6.359 Å, b = 4.914 Å, c = 6.866 Å, β = 103.96 °
Ca ×1 at 0.7021 0.0000 0.9237; neighbours 5 N at 2.37–2.61 Å
Ca ×1 at 0.3868 0.5000 0.6054; neighbours 5 N at 2.40–2.75 Å
Ca ×1 at 0.8978 0.5000 0.6477; neighbours 5 N at 2.39–2.52 Å
Ca ×1 at 0.5954 0.0000 0.3837; neighbours 5 N at 2.38–2.64 Å
Ca ×1 at 0.2698 0.5000 0.1047; neighbours 4 N at 2.38–2.56 Å
Mn ×1 at 0.7943 0.5000 0.2017; neighbours 3 N at 1.65–1.84 Å
Mn ×1 at 0.2104 0.0000 0.7912; neighbours 3 N at 1.70–1.78 Å
N ×1 at 0.7254 0.5000 0.9421; neighbours 1 Mn at 1.73 Å, 4 Ca at 2.46–2.75 Å
N ×1 at 0.4015 0.0000 0.6407; neighbours 1 Mn at 1.78 Å, 4 Ca at 2.37–2.47 Å
N ×1 at 0.5985 0.5000 0.3598; neighbours 1 Mn at 1.84 Å, 5 Ca at 2.38–2.46 Å
N ×1 at 0.9380 0.0000 0.6916; neighbours 1 Mn at 1.70 Å, 4 Ca at 2.44–2.64 Å
N ×1 at 0.3390 0.0000 0.0384; neighbours 1 Mn at 1.70 Å, 4 Ca at 2.53–2.61 Å
N ×1 at 0.0454 0.5000 0.3409; neighbours 1 Mn at 1.65 Å, 3 Ca at 2.41–2.50 Å
Volume 208.2 Å³ per formula unit, formation energy -0.704 eV/atom

---

NaCa9MnP7O28
Space group R3c (No. 161), 276 atoms in the conventional cell
Cell: a = 10.335 Å, c = 36.925 Å
Na ×6 at 0.6667 0.3333 0.6456; neighbours 6 O at 2.43–2.82 Å
Ca ×18 at 0.5449 0.0653 0.5075; neighbours 9 O at 2.37–3.03 Å
Ca ×18 at 0.2723 0.1317 0.5670; neighbours 8 O at 2.31–2.89 Å
Ca ×18 at 0.0498 0.5085 0.6014; neighbours 8 O at 2.35–2.72 Å
Mn ×6 at 0.3333 0.6667 0.6655; neighbours 6 O at 2.13–2.15 Å
P ×18 at 0.8263 0.6907 0.3649; neighbours 4 O at 1.53–1.56 Å
P ×18 at 0.1382 0.8173 0.6345; neighbours 4 O at 1.53 Å
P ×6 at 0.6667 0.3333 0.5663; neighbours 4 O at 1.53 Å
O ×18 at 0.3762 0.1785 0.5085; neighbours 1 P at 1.53 Å, 3 Ca at 2.35–2.54 Å
O ×18 at 0.1774 0.0779 0.4596; neighbours 1 P at 1.54 Å, 1 Mn at 2.15 Å, 2 Ca at 2.40 Å
O ×18 at 0.4256 0.3016 0.4486; neighbours 1 P at 1.53 Å, 3 Ca at 2.31–2.72 Å
O ×18 at 0.3982 0.0420 0.4559; neighbours 1 P at 1.53 Å, 3 Ca at 2.37–2.65 Å
O ×18 at 0.2370 0.2237 0.3787; neighbours 1 P at 1.53 Å, 3 Ca at 2.42–2.89 Å
O ×18 at 0.4816 0.2387 0.3684; neighbours 1 P at 1.56 Å, 1 Mn at 2.13 Å, 2 Ca at 2.45–2.47 Å
O ×18 at 0.2752 0.9964 0.3875; neighbours 1 P at 1.54 Å, 3 Ca at 2.35–2.47 Å
O ×6 at 0.3333 0.6667 0.3582; neighbours 1 P at 1.53 Å, 3 Ca at 2.49 Å
O ×18 at 0.3307 0.5248 0.4135; neighbours 1 P at 1.54 Å, 3 Ca at 2.36–3.03 Å, 1 Na at 2.82 Å
O ×18 at 0.5923 0.8459 0.4927; neighbours 1 P at 1.54 Å, 1 Na at 2.43 Å, 2 Ca at 2.44–2.61 Å
Volume 569.3 Å³ per formula unit, formation energy -3.175 eV/atom

---

SrCaMnNbO6
Space group P1 (No. 1), 10 atoms in the conventional cell
Cell: a = 5.411 Å, b = 5.425 Å, c = 5.564 Å, α = 118.70 °, β = 118.43 °, γ = 90.53 °
Sr ×1 at 0.2528 0.7558 0.5081; neighbours 12 O at 2.45–3.17 Å
Ca ×1 at 0.7368 0.2381 0.4739; neighbours 11 O at 2.40–3.12 Å
Mn ×1 at 0.9977 0.0013 0.9980; neighbours 6 O at 1.90–2.20 Å
Nb ×1 at 0.4997 0.5015 0.0002; neighbours 6 O at 1.94–2.00 Å
O ×1 at 0.3189 0.2983 0.5309; neighbours 1 Nb at 1.94 Å, 1 Mn at 2.20 Å, 2 Ca at 2.43–3.01 Å, 2 Sr at 2.57–2.90 Å
O ×1 at 0.7026 0.6822 0.4738; neighbours 1 Nb at 1.96 Å, 1 Mn at 2.17 Å, 2 Ca at 2.42–3.02 Å, 2 Sr at 2.55–2.90 Å
O ×1 at 0.8193 0.7685 0.0799; neighbours 1 Mn at 1.92 Å, 1 Nb at 1.97 Å, 2 Sr at 2.45–3.17 Å, 2 Ca at 2.66–3.01 Å
O ×1 at 0.1600 0.2420 0.9093; neighbours 1 Mn at 1.93 Å, 1 Nb at 2.00 Å, 1 Ca at 2.40 Å, 2 Sr at 2.76–2.93 Å
O ×1 at 0.2910 0.7997 0.0157; neighbours 1 Mn at 1.93 Å, 1 Nb at 1.97 Å, 2 Ca at 2.49–3.12 Å, 2 Sr at 2.62–2.96 Å
O ×1 at 0.7211 0.2124 0.0102; neighbours 1 Mn at 1.90 Å, 1 Nb at 1.99 Å, 2 Ca at 2.48–3.09 Å, 2 Sr at 2.62–3.01 Å
Volume 119.8 Å³ per formula unit, formation energy -2.968 eV/atom